Relaxed crystal structure (computed, from a machine-learned potential, ±3 kJ/mol per atom)

### Na6Sn2S7
Space group C2/c (No. 15), 60 atoms in the conventional cell
Cell: a = 9.326 Å, b = 10.665 Å, c = 15.105 Å, β = 105.39 °
Na ×8 at 0.3985 0.3576 0.4247; neighbours 6 S at 2.83–3.37 Å
Na ×8 at 0.2740 0.7711 0.6367; neighbours 6 S at 2.84–3.35 Å
Na ×4 at 0.5000 0.9309 0.2500; neighbours 4 S at 2.75–2.79 Å
Na ×4 at 0.5000 0.0000 0.0000; neighbours 6 S at 2.80–3.02 Å
Sn ×8 at 0.8409 0.0885 0.1359; neighbours 4 S at 2.35–2.42 Å
S ×8 at 0.4584 0.2290 0.6028; neighbours 1 Sn at 2.35 Å, 5 Na at 2.75–3.37 Å
S ×8 at 0.2030 0.0624 0.9843; neighbours 1 Sn at 2.38 Å, 5 Na at 2.80–2.92 Å
S ×8 at 0.3777 0.1347 0.3200; neighbours 1 Sn at 2.36 Å, 5 Na at 2.79–3.30 Å
S ×4 at 0.5000 0.4537 0.2500; neighbours 2 Sn at 2.42 Å, 4 Na at 3.20–3.35 Å
Volume 362.2 Å³ per formula unit, formation energy -1596 kJ/mol